Reactions of solids, 0 K (calculated, machine-learned potential)

WO3 + 3 In2O3 ⟶ In6WO12
Formation energies (kJ/mol): WO3 -850.9; In2O3 -928.7; In6WO12 -3620.6.
ΔE = 1×(-3620.6) − 1×(-850.9) − 3×(-928.7) ≈ 16 ± 30 kJ/mol

2 TiO2 + ZrO2 ⟶ ZrTi2O6
Formation energies (kJ/mol): TiO2 -948.7; ZrO2 -1099.8; ZrTi2O6 -2970.0.
ΔE = 1×(-2970.0) − 2×(-948.7) − 1×(-1099.8) ≈ 27 ± 14 kJ/mol

In2Se3 + 3 Sm2Se3 ⟶ 2 Sm3InSe6
Formation energies (kJ/mol): In2Se3 -318; Sm2Se3 -1050; Sm3InSe6 -1740.
ΔE = 2×(-1740) − 1×(-318) − 3×(-1050) = -12 ± 60 kJ/mol

2 CaO + 3 PtO2 ⟶ Ca2Pt3O8
Formation energies (kJ/mol): CaO -635; PtO2 -166; Ca2Pt3O8 -1923.
ΔE = 1×(-1923) − 2×(-635) − 3×(-166) = -155 ± 20 kJ/mol

EuSe + Tb2Se3 ⟶ Tb2EuSe4
Formation energies (kJ/mol): EuSe -456.5; Tb2Se3 -1044.6; Tb2EuSe4 -1507.3.
ΔE = 1×(-1507.3) − 1×(-456.5) − 1×(-1044.6) ≈ -6 ± 20 kJ/mol

SnF4 + MnF2 ⟶ MnSnF6
Formation energies (kJ/mol): SnF4 -1246; MnF2 -865; MnSnF6 -2188.
ΔE = 1×(-2188) − 1×(-1246) − 1×(-865) = -77 ± 6 kJ/mol

TiO2 + Gd2O3 ⟶ Gd2TiO5
Formation energies (kJ/mol): TiO2 -949; Gd2O3 -1839; Gd2TiO5 -2858.
ΔE = 1×(-2858) − 1×(-949) − 1×(-1839) = -70 ± 13 kJ/mol

3 CsI + 2 TmI3 ⟶ Cs3Tm2I9
Formation energies (kJ/mol): CsI -348; TmI3 -572; Cs3Tm2I9 -2325.
ΔE = 1×(-2325) − 3×(-348) − 2×(-572) = -137 ± 10 kJ/mol

HfF4 + YF3 ⟶ YHfF7
Formation energies (kJ/mol): HfF4 -1941; YF3 -1734; YHfF7 -3662.
ΔE = 1×(-3662) − 1×(-1941) − 1×(-1734) = 13 ± 6 kJ/mol

AuCl3 + AgCl ⟶ AgAuCl4
Formation energies (kJ/mol): AuCl3 -121; AgCl -127; AgAuCl4 -274.
ΔE = 1×(-274) − 1×(-121) − 1×(-127) = -26 ± 4 kJ/mol


2 AlCl3 + EuCl2 -> EuAl2Cl8   -7 ± 1.8 kcal/mol
Bi2O3 + Yb2O3 -> 2 YbBiO3   9 ± 4 kcal/mol
ZrF4 + 3 BaF2 -> Ba3ZrF10   -22 ± 2 kcal/mol
2 LiI + 3 CsI -> Cs3Li2I5   0 ± 1.7 kcal/mol
Bi2Se3 + 3 Rb2Se -> 2 Rb3BiSe3   -51 ± 10 kcal/mol
Nd2O3 + 2 TcO2 -> Nd2Tc2O7   -22 ± 4 kcal/mol


3 P2O5 + Sc2O3 ⟶ 2 ScP3O9   -143 ± 10 kcal/mol
PbO2 + 6 CuO ⟶ Cu6PbO8   7 ± 6 kcal/mol
2 BaF2 + 3 ZnF2 ⟶ Ba2Zn3F10   -6 ± 3 kcal/mol


Ge3N4 + Sr3N2 → 3 SrGeN2
Formation energies (eV): Ge3N4 -1.18; Sr3N2 -2.96; SrGeN2 -2.71.
ΔE = 3×(-2.71) − 1×(-1.18) − 1×(-2.96) = -3.99 ± 0.4 eV

4 ZnSe + FeSe → Zn4FeSe5
Formation energies (eV): ZnSe -1.846; FeSe -0.588; Zn4FeSe5 -7.908.
ΔE = 1×(-7.908) − 4×(-1.846) − 1×(-0.588) ≈ 0.06 ± 0.3 eV

V2O5 + 5 CuO → Cu5V2O10
Formation energies (eV): V2O5 -16.27; CuO -1.61; Cu5V2O10 -24.67.
ΔE = 1×(-24.67) − 1×(-16.27) − 5×(-1.61) = -0.35 ± 0.3 eV